Numbers of Se neighbours of Mn, 125 sites with Se alone (computed)

4: share 52%. 6: share 47%. other: share 1%.

* * *

Mixtures of solids and their lowest-energy products at 0 K

MnSe + 3 PbSe2 → 2 Se + MnSe2 + 3 PbSe   -7 ± 10 kcal/mol
11 Tl2O + 22 SiO2 → 4 Tl4Si5O12 + Tl6Si2O7   -127 ± 15 kcal/mol
3 OsCl4 + 8 Tl → 3 Os + 4 Tl2Cl3   -293 ± 10 kcal/mol
SrBr2 + PbBr2: no products of lower energy found
As2Se3 + 3 K2Se → 2 K3AsSe3   -59 ± 10 kcal/mol
TiS2 + HgS: no products of lower energy found
PCl5 + LuCl3: no products of lower energy found
MgS + Cu: no products of lower energy found
Sc2Se3 + Np → NpSe + 2 ScSe   -14 ± 5 kcal/mol
RuTe2 + Hg: no products of lower energy found

* * *

Relaxed crystal structures (±5 kJ/mol per atom)

### MnSeO4
Space group Cmcm (No. 63), 24 atoms in the conventional cell
Cell: a = 5.519 Å, b = 8.282 Å, c = 6.798 Å
Mn ×4 at 0.5000 0.0000 0.0000; neighbours 6 O at 2.11–2.22 Å
Se ×4 at 0.0000 0.8559 0.2500; neighbours 4 O at 1.62–1.66 Å
O ×8 at 0.0000 0.7514 0.4511; neighbours 1 Se at 1.62 Å, 1 Mn at 2.11 Å
O ×8 at 0.7566 0.0272 0.7500; neighbours 1 Se at 1.66 Å, 2 Mn at 2.22 Å
Volume 77.7 Å³ per formula unit, formation energy -783 kJ/mol

---

### La7Br3O18
Space group P2_1/m (No. 11), 56 atoms in the conventional cell
Cell: a = 15.623 Å, b = 4.387 Å, c = 15.744 Å, β = 112.40 °
La ×2 at 0.8714 0.2500 0.3534; neighbours 8 O at 2.37–2.59 Å, 3 Br at 3.16–3.38 Å
La ×2 at 0.4978 0.2500 0.1612; neighbours 8 O at 2.39–3.10 Å, 3 Br at 3.21–3.43 Å
La ×2 at 0.7613 0.2500 0.5838; neighbours 7 O at 2.38–2.61 Å, 1 Br at 3.05 Å
La ×2 at 0.1631 0.2500 0.1289; neighbours 8 O at 2.31–2.71 Å
La ×2 at 0.0197 0.2500 0.8022; neighbours 10 O at 2.38–3.07 Å, 1 Br at 3.39 Å
La ×2 at 0.7992 0.2500 0.0392; neighbours 7 O at 2.20–3.15 Å, 1 Br at 3.03 Å
La ×2 at 0.3431 0.2500 0.6399; neighbours 12 O at 2.49–3.41 Å
Br ×2 at 0.5980 0.2500 0.0172; neighbours 4 La at 3.03–3.43 Å
Br ×2 at 0.4674 0.2500 0.3913; neighbours 1 O at 1.82 Å
Br ×2 at 0.9509 0.2500 0.5705; neighbours 5 La at 3.05–3.39 Å
O ×2 at 0.3244 0.2500 0.4703; neighbours 1 O at 1.51 Å, 3 La at 2.54–2.57 Å
O ×2 at 0.1766 0.2500 0.6275; neighbours 1 O at 1.50 Å, 3 La at 2.37–2.53 Å
O ×2 at 0.4249 0.2500 0.8105; neighbours 1 O at 1.51 Å, 3 La at 2.46–2.50 Å
O ×2 at 0.9794 0.2500 0.2680; neighbours 1 O at 1.47 Å, 3 La at 2.46–2.53 Å
O ×2 at 0.3222 0.2500 0.0976; neighbours 1 O at 1.33 Å, 4 La at 2.54–3.15 Å
O ×4 at 0.8498 0.0783 0.7373; neighbours 1 O at 1.51 Å, 3 La at 2.40–2.62 Å
O ×2 at 0.0011 0.2500 0.1132; neighbours 4 La at 2.45–2.92 Å
O ×2 at 0.1410 0.2500 0.9502; neighbours 4 La at 2.37–2.70 Å
O ×2 at 0.8221 0.2500 0.9100; neighbours 3 La at 2.20–2.31 Å
O ×2 at 0.2279 0.2500 0.4698; neighbours 1 O at 1.51 Å, 3 La at 2.38–2.60 Å
O ×2 at 0.1688 0.2500 0.7197; neighbours 1 O at 1.50 Å, 4 La at 2.45–3.41 Å
O ×2 at 0.5054 0.2500 0.7798; neighbours 1 O at 1.51 Å, 3 La at 2.39–2.65 Å
O ×2 at 0.8836 0.2500 0.1998; neighbours 1 O at 1.47 Å, 4 La at 2.36–2.67 Å
O ×2 at 0.3469 0.2500 0.1886; neighbours 1 O at 1.33 Å, 2 La at 2.55–2.66 Å
O ×2 at 0.6985 0.2500 0.3074; neighbours 1 O at 1.49 Å, 4 La at 2.52–3.10 Å
O ×2 at 0.5527 0.2500 0.3385; neighbours 1 Br at 1.82 Å, 3 La at 2.59–2.68 Å
O ×2 at 0.7357 0.2500 0.4098; neighbours 1 O at 1.49 Å, 4 La at 2.49–2.61 Å
Volume 498.9 Å³ per formula unit, formation energy -6053 kJ/mol

---

### Mg14CoSi
Space group Amm2 (No. 38), 32 atoms in the conventional cell
Cell: a = 9.897 Å, b = 6.270 Å, c = 10.714 Å
Mg ×2 at 0.0000 0.5000 0.6652; neighbours 12 Mg at 3.06–3.27 Å
Mg ×2 at 0.0000 0.0000 0.6654; neighbours 12 Mg at 3.06–3.30 Å
Mg ×4 at 0.5000 0.2513 0.8964; neighbours 2 Co at 2.84–3.37 Å, 1 Si at 2.86 Å, 8 Mg at 2.96–3.15 Å
Mg ×4 at 0.0000 0.2515 0.9200; neighbours 12 Mg at 3.06–3.31 Å
Mg ×8 at 0.2801 0.2459 0.0897; neighbours 1 Co at 2.82 Å, 1 Si at 2.84 Å, 10 Mg at 3.00–3.31 Å
Mg ×4 at 0.2550 0.5000 0.8317; neighbours 1 Co at 2.95 Å, 11 Mg at 2.96–3.20 Å
Mg ×4 at 0.2505 0.0000 0.8350; neighbours 11 Mg at 3.00–3.15 Å, 1 Si at 3.01 Å
Co ×2 at 0.5000 0.5000 0.6747; neighbours 10 Mg at 2.82–3.37 Å
Si ×2 at 0.5000 0.0000 0.6737; neighbours 8 Mg at 2.84–3.01 Å
Volume 332.4 Å³ per formula unit, formation energy 112 kJ/mol

---

### Fe6H17P4O27
Space group C2/c (No. 15), 216 atoms in the conventional cell
Cell: a = 20.948 Å, b = 5.119 Å, c = 19.113 Å, β = 93.52 °
Fe ×4 at 0.5000 0.5000 0.5000; neighbours 6 O at 2.08 Å
Fe ×4 at 0.7500 0.7500 0.5000; neighbours 6 O at 1.95–2.06 Å
Fe ×8 at 0.5445 0.7768 0.6732; neighbours 6 O at 1.94–2.12 Å
Fe ×8 at 0.6080 0.5347 0.9163; neighbours 6 O at 1.93–2.16 Å
P ×8 at 0.6053 0.9789 0.5247; neighbours 4 O at 1.52–1.54 Å
P ×8 at 0.9078 0.5435 0.6816; neighbours 4 O at 1.53 Å
H ×8 at 0.5027 0.3560 0.8720; neighbours 1 O at 0.98 Å
H ×8 at 0.6957 0.6841 0.9905; neighbours 1 O at 0.98 Å
H ×4 at 0.0000 0.9212 0.7500; neighbours 1 O at 0.96 Å
H ×8 at 0.8873 0.8167 0.8393; neighbours 1 O at 0.97 Å
H ×8 at 0.8781 0.9325 0.7646; neighbours 1 O at 0.98 Å
H ×8 at 0.7420 0.6947 0.6388; neighbours 1 O at 0.99 Å
H ×8 at 0.7894 0.4861 0.6111; neighbours 1 O at 0.98 Å
H ×8 at 0.6841 0.8760 0.7228; neighbours 1 O at 0.97 Å
H ×8 at 0.7497 0.0070 0.7329; neighbours 1 O at 0.97 Å
O ×8 at 0.6775 0.9872 0.5176; neighbours 1 P at 1.53 Å, 1 Fe at 1.99 Å
O ×8 at 0.9246 0.7473 0.5195; neighbours 1 P at 1.54 Å, 2 Fe at 2.06–2.09 Å
O ×8 at 0.9236 0.7389 0.0033; neighbours 1 P at 1.54 Å, 2 Fe at 2.07–2.09 Å
O ×8 at 0.5898 0.9523 0.6010; neighbours 1 P at 1.52 Å, 1 Fe at 1.94 Å
O ×8 at 0.9794 0.5527 0.6683; neighbours 1 P at 1.54 Å, 1 Fe at 1.96 Å
O ×8 at 0.6016 0.9714 0.7420; neighbours 1 P at 1.53 Å, 1 Fe at 1.99 Å
O ×8 at 0.8802 0.8180 0.6674; neighbours 1 P at 1.54 Å, 1 Fe at 1.97 Å
O ×8 at 0.6288 0.8502 0.8668; neighbours 1 P at 1.53 Å, 1 Fe at 1.93 Å
O ×8 at 0.5059 0.5324 0.8921; neighbours 1 H at 0.98 Å, 3 Fe at 2.02–2.16 Å
O ×8 at 0.6919 0.5227 0.9632; neighbours 1 H at 0.98 Å, 2 Fe at 1.93–1.95 Å
O ×4 at 0.5000 0.6096 0.7500; neighbours 1 H at 0.96 Å, 2 Fe at 1.98 Å
O ×8 at 0.8846 0.9810 0.8139; neighbours 2 H at 0.97 Å, 1 Fe at 2.12 Å
O ×8 at 0.7503 0.5833 0.5983; neighbours 2 H at 0.98 Å, 1 Fe at 2.06 Å
O ×8 at 0.7705 0.3423 0.7808; neighbours 2 H at 0.97 Å
Volume 511.5 Å³ per formula unit, formation energy -8717 kJ/mol